## Crystal structures (computed, from a machine-learned potential, ±0.05 eV/atom)

RhPt3
Space group Pm-3m (No. 221), 4 atoms in the conventional cell
Cell: a = 3.880 Å
Pt ×3 at 0.5000 0.0000 0.0000; neighbours 4 Rh at 2.74 Å, 8 Pt at 2.74 Å
Rh ×1 at 0.5000 0.5000 0.5000; neighbours 12 Pt at 2.74 Å
Volume 58.4 Å³ per formula unit, formation energy -0.017 eV/atom
Same arrangement of atoms: Fe3Pd, Tl3Bi, Rb3Hg, V3Ag

Tb3NdFe34
Space group Cm (No. 8), 76 atoms in the conventional cell
Cell: a = 9.632 Å, b = 8.504 Å, c = 12.850 Å, β = 99.51 °
Tb ×2 at 0.6600 0.0000 0.1701; neighbours 19 Fe at 3.01–3.27 Å, 1 Tb at 3.97 Å
Tb ×2 at 0.3396 0.0000 0.8302; neighbours 19 Fe at 3.02–3.27 Å, 3 Nd at 3.97–4.91 Å
Tb ×2 at 0.3404 0.0000 0.3298; neighbours 19 Fe at 3.01–3.27 Å, 1 Tb at 3.97 Å, 1 Nd at 4.91 Å
Nd ×2 at 0.6586 0.0000 0.6706; neighbours 19 Fe at 3.03–3.29 Å, 4 Tb at 3.97–4.91 Å
Fe ×2 at 0.9037 0.0000 0.5473; neighbours 13 Fe at 2.39–2.77 Å, 1 Nd at 3.05 Å
Fe ×2 at 0.9042 0.0000 0.0487; neighbours 13 Fe at 2.39–2.77 Å, 1 Tb at 3.03 Å
Fe ×2 at 0.0970 0.0000 0.9527; neighbours 13 Fe at 2.39–2.77 Å, 1 Tb at 3.03 Å
Fe ×2 at 0.0959 0.0000 0.4509; neighbours 13 Fe at 2.39–2.77 Å, 1 Tb at 3.03 Å
Fe ×2 at 0.0006 0.0000 0.7505; neighbours 10 Fe at 2.43–2.62 Å, 1 Tb at 3.26 Å, 1 Nd at 3.28 Å
Fe ×2 at 0.0001 0.0000 0.2498; neighbours 10 Fe at 2.43–2.60 Å, 2 Tb at 3.27 Å
Fe ×4 at 0.2498 0.7505 0.4991; neighbours 10 Fe at 2.43–2.61 Å, 1 Tb at 3.26 Å, 1 Nd at 3.29 Å
Fe ×4 at 0.2503 0.7501 0.0006; neighbours 10 Fe at 2.43–2.61 Å, 2 Tb at 3.26 Å
Fe ×4 at 0.5943 0.2511 0.8289; neighbours 9 Fe at 2.45–2.65 Å, 1 Nd at 3.08 Å, 2 Tb at 3.17–3.25 Å
Fe ×4 at 0.5942 0.2505 0.3276; neighbours 9 Fe at 2.45–2.65 Å, 3 Tb at 3.08–3.25 Å
Fe ×2 at 0.3427 0.0000 0.5770; neighbours 9 Fe at 2.45–2.65 Å, 1 Nd at 3.08 Å, 2 Tb at 3.17–3.26 Å
Fe ×2 at 0.3443 0.0000 0.0780; neighbours 9 Fe at 2.46–2.65 Å, 3 Tb at 3.08–3.24 Å
Fe ×4 at 0.4052 0.7493 0.6718; neighbours 9 Fe at 2.46–2.65 Å, 1 Tb at 3.08 Å, 2 Nd at 3.18–3.24 Å
Fe ×4 at 0.4060 0.7498 0.1721; neighbours 9 Fe at 2.45–2.65 Å, 3 Tb at 3.08–3.25 Å
Fe ×2 at 0.6562 0.0000 0.9237; neighbours 9 Fe at 2.45–2.65 Å, 2 Tb at 3.09–3.16 Å, 1 Nd at 3.26 Å
Fe ×2 at 0.6560 0.0000 0.4210; neighbours 9 Fe at 2.46–2.66 Å, 2 Tb at 3.07–3.23 Å, 1 Nd at 3.20 Å
Fe ×4 at 0.4994 0.7920 0.4989; neighbours 11 Fe at 2.43–3.54 Å, 1 Tb at 3.02 Å, 1 Nd at 3.04 Å
Fe ×4 at 0.5004 0.7940 0.0007; neighbours 11 Fe at 2.44–3.50 Å, 2 Tb at 3.01 Å
Fe ×4 at 0.3546 0.3535 0.8549; neighbours 11 Fe at 2.43–3.55 Å, 1 Tb at 3.02 Å, 1 Nd at 3.04 Å
Fe ×4 at 0.8527 0.8531 0.3523; neighbours 11 Fe at 2.44–3.49 Å, 2 Tb at 3.01 Å
Fe ×4 at 0.1459 0.8544 0.6458; neighbours 11 Fe at 2.43–3.55 Å, 1 Tb at 3.03 Å, 1 Nd at 3.03 Å
Fe ×4 at 0.1474 0.8531 0.1472; neighbours 11 Fe at 2.43–3.49 Å, 2 Tb at 3.01 Å
Volume 519.1 Å³ per formula unit, formation energy 0.018 eV/atom


## Crystal structures (±0.05 eV per atom)

LuH4P2NO7
Space group P2_1/c (No. 14), 60 atoms in the conventional cell
Cell: a = 7.679 Å, b = 10.871 Å, c = 8.605 Å, β = 107.27 °
Lu ×4; neighbours 6 O at 2.14–2.25 Å
P ×4; neighbours 4 O at 1.49–1.60 Å
P ×4; neighbours 4 O at 1.51–1.61 Å
H ×4; neighbours 1 N at 1.03 Å
H ×4; neighbours 1 N at 1.02 Å
H ×4; neighbours 1 N at 1.03 Å
H ×4; neighbours 1 N at 1.03 Å
N ×4; neighbours 4 H at 1.02 Å
O ×4; neighbours 1 P at 1.49 Å, 1 Lu at 2.14 Å
O ×4; neighbours 1 P at 1.53 Å, 1 Lu at 2.25 Å
O ×4; neighbours 1 P at 1.51 Å, 1 Lu at 2.19 Å
O ×4; neighbours 1 P at 1.51 Å, 1 Lu at 2.19 Å
O ×4; neighbours 1 P at 1.51 Å, 1 Lu at 2.16 Å
O ×4; neighbours 1 P at 1.52 Å, 1 Lu at 2.22 Å
O ×4; neighbours 2 P at 1.60 Å
Volume 171.5 Å³ per formula unit, formation energy -32.62 eV per formula unit

TaRe
Space group Cmmm (No. 65), 4 atoms in the conventional cell
Cell: a = 3.174 Å, b = 4.552 Å, c = 4.436 Å
Ta ×2; neighbours 8 Re at 2.73–3.18 Å, 6 Ta at 2.77–3.17 Å
Re ×2; neighbours 8 Ta at 2.73–3.18 Å, 6 Re at 2.77–3.17 Å
Volume 32.0 Å³ per formula unit, formation energy -0.46 eV per formula unit

GdH7C2SO8
Space group P-1 (No. 2), 38 atoms in the conventional cell
Cell: a = 6.683 Å, b = 6.823 Å, c = 8.599 Å, α = 68.49 °, β = 89.92 °, γ = 72.80 °
Gd ×2; neighbours 9 O at 2.35–2.56 Å
H ×2; neighbours 1 C at 1.08 Å
H ×2; neighbours 1 O at 0.98 Å
H ×2; neighbours 1 C at 1.09 Å
H ×2; neighbours 1 O at 0.98 Å
H ×2; neighbours 1 C at 1.08 Å
H ×2; neighbours 1 O at 0.97 Å
H ×2; neighbours 1 O at 0.97 Å
C ×2; neighbours 2 O at 1.26 Å, 1 C at 1.48 Å
C ×2; neighbours 3 H at 1.08 Å, 1 C at 1.48 Å
S ×2; neighbours 4 O at 1.47–1.48 Å
O ×2; neighbours 1 S at 1.48 Å, 1 Gd at 2.41 Å
O ×2; neighbours 2 H at 0.97 Å, 1 Gd at 2.40 Å
O ×2; neighbours 1 C at 1.27 Å, 2 Gd at 2.48–2.53 Å
O ×2; neighbours 1 C at 1.26 Å, 2 Gd at 2.36–2.56 Å
O ×2; neighbours 1 S at 1.47 Å, 1 Gd at 2.38 Å
O ×2; neighbours 1 S at 1.47 Å
O ×2; neighbours 2 H at 0.98 Å, 1 Gd at 2.48 Å
O ×2; neighbours 1 S at 1.47 Å, 1 Gd at 2.35 Å
Volume 173.0 Å³ per formula unit, formation energy -28.39 eV per formula unit